Pr16Si16N27Cl3O14 polymorphs (computed, ±7 meV/atom)

1) P1, 1166.4 Å³ per formula unit, relative energy 746 meV/atom; a = 9.687 Å, b = 10.746 Å, c = 12.107 Å, α = 102.2 °, β = 101.4 °, γ = 101.9 °
   Pr: 0 to 4 O at 2.25–3.18 Å, 2 to 6 N at 2.29–3.40 Å, 0 to 1 Si at 2.85–2.95 Å, 0 to 2 Cl at 2.79–3.65 Å
   Si: 0 to 1 O at 1.58–1.73 Å, 1 to 4 N at 1.65–2.00 Å, 0 to 2 Si at 2.38–2.58 Å, 0 to 1 Pr at 2.85–2.95 Å
   N: 0 to 2 N at 1.43–1.63 Å, 1 to 3 Si at 1.65–2.00 Å, 0 to 4 Pr at 2.29–3.40 Å, 0 to 1 O at 1.45–1.54 Å
   Cl: 3 to 5 Pr at 2.79–3.65 Å
   O: 0 to 2 Si at 1.58–1.73 Å, 1 to 4 Pr at 2.25–3.18 Å, 0 to 1 N at 1.45–1.54 Å
2) P1, 1109.9 Å³ per formula unit, relative energy 0 meV/atom; a = 10.352 Å, b = 10.370 Å, c = 20.678 Å, α = 90.2 °, β = 90.2 °, γ = 90.3 °
   Pr: 1 to 5 O at 2.08–3.33 Å, 2 to 6 N at 2.23–3.36 Å, 0 to 1 Cl at 2.86–3.23 Å, 0 to 2 Si at 2.93 Å
   Si: 0 to 2 O at 1.62–1.76 Å, 2 to 4 N at 1.66–1.79 Å, 0 to 1 Pr at 2.93 Å
   N: 1 to 2 Si at 1.66–1.79 Å, 1 to 4 Pr at 2.23–3.36 Å
   Cl: 3 to 4 Pr at 2.86–3.23 Å
   O: 0 to 2 Si at 1.62–1.76 Å, 2 to 4 Pr at 2.08–3.33 Å

Pr2AgIn polymorphs (±0.6 kcal/mol)

A) P4/mmm, 107.1 Å³ per formula unit, energy above the lowest 0.0 kcal/mol
   Pr: 4 Ag at 3.22 Å, 4 In at 3.32 Å, 6 Pr at 3.64–4.21 Å
   In: 8 Pr at 3.32 Å
   Ag: 8 Pr at 3.22 Å

B) Fm-3m, 109.4 Å³ per formula unit, energy above the lowest 2.0 kcal/mol
   Pr: 4 Ag at 3.29 Å, 4 In at 3.29 Å, 6 Pr at 3.80 Å
   In: 8 Pr at 3.29 Å
   Ag: 8 Pr at 3.29 Å

Pr2CuSb3 polymorphs (±7 meV/atom)

a) Cm, 160.1 Å³ per formula unit, energy above the lowest 165 meV/atom; a = 9.960 Å, b = 4.192 Å, c = 9.134 Å, β = 122.9 °
   Pr (0.357, 0.500, 0.459): 3 Cu at 3.01 Å, 8 Sb at 3.28–3.56 Å, 5 Pr at 4.19–4.29 Å
   Pr (0.469, 0.000, 0.921): 1 Cu at 2.96 Å, 8 Sb at 3.24–3.54 Å, 5 Pr at 4.19–4.29 Å
   Cu (0.197, 0.000, 0.552): 3 Sb at 2.52–2.58 Å, 4 Pr at 2.96–3.02 Å
   Sb (0.033, 0.000, 0.224): 1 Cu at 2.52 Å, 3 Sb at 2.86–3.09 Å, 5 Pr at 3.24–3.44 Å
   Sb (0.170, 0.500, 0.699): 2 Cu at 2.58 Å, 6 Pr at 3.29–3.56 Å
   Sb (0.274, 0.000, 0.144): 3 Sb at 2.86–3.09 Å, 5 Pr at 3.28–3.50 Å
b) Cm, 163.3 Å³ per formula unit, energy above the lowest 0 meV/atom; a = 17.127 Å, b = 4.362 Å, c = 4.373 Å, β = 92.0 °
   Pr (0.840, 0.000, 0.715): 2 Cu at 3.05–3.21 Å, 7 Sb at 3.17–3.61 Å, 6 Pr at 4.36–4.69 Å
   Pr (0.577, 0.500, 0.205): 2 Cu at 3.15 Å, 7 Sb at 3.21–3.62 Å, 6 Pr at 4.36–4.69 Å
   Cu (0.709, 0.000, 0.225): 4 Sb at 2.57–2.59 Å, 4 Pr at 3.05–3.21 Å
   Sb (0.629, 0.000, 0.711): 2 Cu at 2.57–2.59 Å, 1 Sb at 3.14 Å, 5 Pr at 3.21–3.61 Å
   Sb (0.788, 0.500, 0.192): 2 Cu at 2.57 Å, 1 Sb at 3.06 Å, 5 Pr at 3.17–3.62 Å
   Sb (0.956, 0.500, 0.452): 2 Sb at 3.06–3.14 Å, 4 Pr at 3.19–3.21 Å